Na5VO5 polymorphs (computed, ±7 kJ/mol)

a) Pbcm, 150.3 Å³ per formula unit, energy above the lowest 0.0 kJ/mol
   Na: 4 to 5 O at 2.23–2.51 Å
   V: 4 O at 1.71 Å
   O: 3 to 6 Na at 2.23–2.51 Å, 0 to 1 V at 1.71 Å
b) C2/c, 141.6 Å³ per formula unit, energy above the lowest 79.6 kJ/mol
   Na: 4 to 5 O at 2.22–2.48 Å
   V: 5 O at 1.76–1.92 Å
   O: 1 V at 1.76–1.92 Å, 4 to 5 Na at 2.22–2.48 Å

* * *

Na5Zr2F13 polymorphs (±3 kcal/mol)

A) C2/m, 296.9 Å³ per formula unit, energy above the lowest 66.7 kcal/mol; a = 11.682 Å, b = 5.642 Å, c = 9.024 Å, β = 93.3 °
   Na (0.193, 0.000, 0.889): 7 F at 2.17–2.52 Å
   Na (0.336, 0.000, 0.427): 6 F at 2.30–2.54 Å
   Na (0.000, 0.000, 0.500): 8 F at 2.35–2.47 Å
   Zr (0.418, 0.500, 0.781): 7 F at 1.98–2.14 Å
   F (0.147, 0.211, 0.393): 1 Zr at 2.08 Å, 3 Na at 2.30–2.51 Å
   F (0.446, 0.283, 0.269): 1 Zr at 2.08 Å, 3 Na at 2.43–2.54 Å
   F (0.500, 0.500, 0.000): 2 Zr at 2.14 Å, 2 Na at 2.52 Å
   F (0.175, 0.771, 0.111): 1 Zr at 1.98 Å, 2 Na at 2.17–2.41 Å
B) C2/m, 261.8 Å³ per formula unit, energy above the lowest 0.0 kcal/mol; a = 11.527 Å, b = 5.467 Å, c = 8.377 Å, β = 97.3 °
   Na (0.336, 0.000, 0.572): 6 F at 2.28–2.34 Å
   Na (0.277, 0.500, 0.846): 8 F at 2.37–2.48 Å
   Na (0.500, 0.000, 0.000): 8 F at 2.27–2.56 Å
   Zr (0.427, 0.500, 0.256): 7 F at 2.04–2.11 Å
   F (0.182, 0.762, 0.643): 1 Zr at 2.06 Å, 3 Na at 2.29–2.38 Å
   F (0.438, 0.739, 0.750): 1 Zr at 2.04 Å, 3 Na at 2.28–2.56 Å
   F (0.366, 0.274, 0.069): 1 Zr at 2.04 Å, 3 Na at 2.27–2.41 Å
   F (0.500, 0.500, 0.500): 2 Zr at 2.11 Å